Polymorphs of MgSc2 (calculated, from a machine-learned potential, ±1.9 kJ/mol)

a) C2/m, 72.3 Å³ per formula unit, energy above the lowest 4.4 kJ/mol; a = 11.958 Å, b = 3.277 Å, c = 7.622 Å, β = 104.6 °
   Mg (0.639, 0.000, 0.026): 7 Sc at 3.22–3.26 Å, 5 Mg at 3.23–3.28 Å
   Sc (0.976, 0.000, 0.694): 8 Sc at 3.15–3.28 Å, 4 Mg at 3.23–3.25 Å
   Sc (0.697, 0.000, 0.636): 9 Sc at 3.15–3.28 Å, 3 Mg at 3.22–3.26 Å

b) Cmcm, 71.0 Å³ per formula unit, energy above the lowest 0.0 kJ/mol; a = 3.407 Å, b = 16.207 Å, c = 5.140 Å
   Mg (0.000, 0.065, 0.750): 8 Sc at 3.13–3.16 Å, 4 Mg at 3.32–3.41 Å
   Sc (0.500, 0.901, 0.750): 6 Mg at 3.13–3.16 Å, 8 Sc at 3.29–4.11 Å
   Sc (0.500, 0.227, 0.750): 2 Mg at 3.13 Å, 10 Sc at 3.17–3.41 Å

---

Polymorphs of MgSc2Cr2O8 (±8 kJ/mol)

a) C2, 147.9 Å³ per formula unit, energy above the lowest 35.5 kJ/mol; a = 9.026 Å, b = 6.606 Å, c = 6.219 Å, β = 127.1 °
   Mg: 6 O at 1.92–2.33 Å
   Sc: 7 O at 2.11–2.34 Å
   Cr: 4 O at 1.71–1.84 Å
   O: 1 Cr at 1.71–1.84 Å, 1 to 2 Sc at 2.11–2.34 Å, 0 to 1 Mg at 1.92–2.33 Å
b) Amm2, 158.7 Å³ per formula unit, energy above the lowest 0.0 kJ/mol; a = 6.388 Å, b = 5.645 Å, c = 8.800 Å
   Mg: 4 O at 1.96–2.03 Å
   Sc: 6 O at 2.04–2.18 Å
   Cr: 4 O at 1.68–1.88 Å
   O: 1 Cr at 1.68–1.88 Å, 1 to 2 Sc at 2.04–2.18 Å, 0 to 1 Mg at 1.96–2.03 Å
c) P1, 156.7 Å³ per formula unit, energy above the lowest 0.4 kJ/mol; a = 5.203 Å, b = 5.217 Å, c = 6.380 Å, α = 90.8 °, β = 92.2 °, γ = 115.0 °
   Mg: 5 O at 1.98–2.23 Å
   Sc: 6 O at 2.05–2.21 Å
   Cr: 4 O at 1.65–1.91 Å
   O: 1 Cr at 1.65–1.91 Å, 1 to 2 Sc at 2.05–2.21 Å, 0 to 1 Mg at 1.98–2.23 Å

---

Polymorphs of MgSc2Ga (±0.6 kcal/mol)

A) Fm-3m, 80.0 Å³ per formula unit, relative energy 0.0 kcal/mol
   Mg: 8 Sc at 2.96 Å
   Sc: 4 Ga at 2.96 Å, 4 Mg at 2.96 Å, 6 Sc at 3.42 Å
   Ga: 8 Sc at 2.96 Å
B) Imm2, 83.7 Å³ per formula unit, relative energy 8.4 kcal/mol
   Mg: 2 Ga at 2.78 Å, 8 Sc at 3.00–3.32 Å, 2 Mg at 3.40 Å
   Sc: 4 Ga at 2.96 Å, 6 Sc at 3.25–3.40 Å, 4 Mg at 3.29–3.32 Å
   Sc: 4 Ga at 2.94–3.61 Å, 4 Mg at 3.00 Å, 6 Sc at 3.25–3.40 Å
   Ga: 2 Mg at 2.78 Å, 8 Sc at 2.94–3.61 Å